Crystal structure (computed, ±1.2 kcal/mol per atom)

### ZrPtZn2
Space group F-43m (No. 216), 16 atoms in the conventional cell
Cell: a = 6.350 Å
Zr ×4 at 0.0000 0.0000 0.5000
Zn ×4 at 0.5000 0.5000 0.0000
Zn ×4 at 0.2500 0.2500 0.2500
Pt ×4 at 0.2500 0.2500 0.7500
Volume 64.0 Å³ per formula unit, formation energy -57 kcal/mol

Crystal structure (±0.05 eV/atom)

Er2Rh9B6
Space group P6/mmm (No. 191), 17 atoms in the conventional cell
Cell: a = 5.532 Å, c = 8.490 Å
Er ×2; neighbours 12 Rh at 2.98–3.27 Å, 6 B at 3.21 Å, 1 Er at 3.48 Å
B ×2; neighbours 6 Rh at 2.12 Å
B ×4; neighbours 6 Rh at 2.14 Å, 3 Er at 3.21 Å
Rh ×6; neighbours 4 B at 2.12–2.14 Å, 6 Rh at 2.77–2.85 Å, 2 Er at 2.98 Å
Rh ×3; neighbours 4 B at 2.14 Å, 6 Rh at 2.77–2.85 Å, 4 Er at 3.27 Å
Volume 225.0 Å³ per formula unit, formation energy -0.608 eV/atom